Crystal structures (calculated, from a machine-learned potential, ±3 kJ/mol per atom)

### HgTa6Br16O18
Space group I4_1/a (No. 88), 164 atoms in the conventional cell, origin choice 2
Cell: a = 14.050 Å, c = 19.858 Å
Ta ×8 at 0.0000 0.2500 0.9780
Ta ×16 at 0.1468 0.3963 0.1245
Hg ×4 at 0.5000 0.2500 0.8750
Br ×16 at 0.3681 0.6255 0.4961
Br ×16 at 0.3761 0.6173 0.7531
Br ×16 at 0.2572 0.2498 0.1205
Br ×16 at 0.4986 0.0967 0.7980
O ×8 at 0.0000 0.2500 0.8926
O ×16 at 0.2323 0.4815 0.1246
O ×16 at 0.4269 0.5131 0.9585
O ×16 at 0.2474 0.3345 0.7793
O ×16 at 0.4893 0.4305 0.0443
Volume 980.0 Å³ per formula unit, formation energy −2250 kJ/mol

---

### Hg2P3Br
Space group Pbcn (No. 60), 24 atoms in the conventional cell
Cell: a = 7.970 Å, b = 8.855 Å, c = 7.825 Å
Hg ×8 at 0.2148 0.1712 0.3940
P ×8 at 0.1148 0.5129 0.5773
P ×4 at 0.0000 0.6793 0.7500
Br ×4 at 0.5000 0.6145 0.7500
Volume 138.1 Å³ per formula unit, formation energy −117 kJ/mol